# Crystal structures (computed, from a machine-learned potential, ±3 kJ/mol per atom)

### AlPO4
Space group P3_221 (No. 154), 18 atoms in the conventional cell
Cell: a = 4.916 Å, c = 10.904 Å
Al ×3 at 0.4640 0.0000 0.6667; neighbours 4 O at 1.73 Å
P ×3 at 0.4639 0.0000 0.1667; neighbours 4 O at 1.52 Å
O ×6 at 0.1517 0.7382 0.2152; neighbours 1 P at 1.52 Å, 1 Al at 1.74 Å
O ×6 at 0.7033 0.1188 0.2706; neighbours 1 P at 1.52 Å, 1 Al at 1.73 Å
Volume 76.1 Å³ per formula unit, formation energy -1746 kJ/mol

### Ca2TiSnSi2O10
Space group P-1 (No. 2), 16 atoms in the conventional cell
Cell: a = 5.440 Å, b = 5.510 Å, c = 7.088 Å, α = 104.40 °, β = 103.28 °, γ = 106.18 °
Ca ×2 at 0.1655 0.8336 0.7748; neighbours 8 O at 2.25–2.96 Å
Ti ×1 at 0.5000 0.5000 0.0000; neighbours 6 O at 1.84–2.02 Å
Si ×2 at 0.1799 0.8162 0.2491; neighbours 4 O at 1.63 Å
Sn ×1 at 0.5000 0.5000 0.5000; neighbours 6 O at 1.96–2.08 Å
O ×2 at 0.2333 0.1131 0.4022; neighbours 1 Si at 1.63 Å, 1 Sn at 2.05 Å, 1 Ca at 2.38 Å
O ×2 at 0.1130 0.2581 0.9224; neighbours 1 Si at 1.64 Å, 1 Ti at 2.01 Å, 2 Ca at 2.44–2.96 Å
O ×2 at 0.5794 0.4244 0.2403; neighbours 1 Ti at 1.84 Å, 1 Sn at 1.96 Å, 1 Ca at 2.25 Å
O ×2 at 0.5984 0.1837 0.8733; neighbours 1 Si at 1.64 Å, 1 Ti at 2.02 Å, 2 Ca at 2.41–2.57 Å
O ×2 at 0.1785 0.6113 0.3804; neighbours 1 Si at 1.63 Å, 1 Sn at 2.08 Å, 2 Ca at 2.42–2.79 Å
Volume 187.1 Å³ per formula unit, formation energy -4840 kJ/mol

# Crystal structures (±0.05 eV/atom)

Ba3Eu3Fe6O16
Space group C2/m (No. 12), 56 atoms in the conventional cell
Cell: a = 16.216 Å, b = 5.565 Å, c = 9.448 Å, β = 123.91 °
Ba ×4 at 0.1659 0.5000 0.3389
Ba ×2 at 0.0000 0.0000 0.0000
Eu ×2 at 0.0000 0.5000 0.5000
Eu ×4 at 0.3415 0.5000 0.1855
Fe ×4 at 0.2465 0.0000 0.2440
Fe ×4 at 0.0874 0.5000 0.9224
Fe ×4 at 0.9206 0.0000 0.5818
O ×8 at 0.3430 0.2408 0.3984
O ×8 at 0.1872 0.7505 0.0639
O ×8 at 0.0185 0.2596 0.7426
O ×4 at 0.1612 0.0000 0.3261
O ×2 at 0.0000 0.5000 0.0000
O ×2 at 0.0000 0.0000 0.5000
Volume 353.8 Å³ per formula unit, formation energy -2.489 eV/atom

---

CuCrHfS4
Space group P1 (No. 1), 28 atoms in the conventional cell
Cell: a = 6.541 Å, b = 7.460 Å, c = 11.138 Å, α = 97.51 °, β = 105.71 °, γ = 92.88 °
Hf ×1 at 0.9862 0.7106 0.2550
Hf ×1 at 0.8691 0.1528 0.0106
Hf ×1 at 0.3540 0.8816 0.9983
Hf ×1 at 0.3233 0.5456 0.6381
Cr ×1 at 0.7769 0.2789 0.6181
Cr ×1 at 0.4967 0.4482 0.2664
Cr ×1 at 0.5534 0.9310 0.3483
Cr ×1 at 0.3531 0.0333 0.6190
Cu ×1 at 0.8803 0.8323 0.7346
Cu ×1 at 0.0554 0.2602 0.4199
Cu ×1 at 0.7740 0.5527 0.9616
Cu ×1 at 0.2612 0.2947 0.9374
S ×1 at 0.9029 0.3209 0.8464
S ×1 at 0.3166 0.6938 0.1741
S ×1 at 0.9522 0.8290 0.9404
S ×1 at 0.2624 0.1873 0.1266
S ×1 at 0.6885 0.2415 0.3934
S ×1 at 0.1294 0.8043 0.6306
S ×1 at 0.7523 0.6781 0.3922
S ×1 at 0.1344 0.2590 0.6382
S ×1 at 0.6691 0.9771 0.5836
S ×1 at 0.2203 0.9939 0.3922
S ×1 at 0.6828 0.5634 0.6416
S ×1 at 0.2411 0.5068 0.3903
S ×1 at 0.7228 0.9432 0.1606
S ×1 at 0.4776 0.0759 0.8619
S ×1 at 0.7622 0.4221 0.1374
S ×1 at 0.4018 0.5821 0.8835
Volume 129.2 Å³ per formula unit, formation energy -0.973 eV/atom

---

BaIrF6
Space group P-1 (No. 2), 8 atoms in the conventional cell
Cell: a = 4.850 Å, b = 4.875 Å, c = 4.882 Å, α = 97.62 °, β = 97.63 °, γ = 97.64 °
Ba ×1 at 0.5000 0.5000 0.5000
Ir ×1 at 0.0000 0.0000 0.0000
F ×2 at 0.7647 0.6710 0.0666
F ×2 at 0.9336 0.2359 0.3296
F ×2 at 0.3299 0.9333 0.2352
Volume 112.1 Å³ per formula unit, formation energy -2.627 eV/atom

---

MnP2O7
Space group P2_1/c (No. 14), 80 atoms in the conventional cell
Cell: a = 7.669 Å, b = 15.432 Å, c = 7.571 Å, β = 92.61 °
Mn ×4 at 0.1710 0.6248 0.0180
Mn ×4 at 0.3227 0.3694 0.4921
P ×4 at 0.0562 0.6852 0.3952
P ×4 at 0.2098 0.4347 0.1055
P ×4 at 0.2993 0.9261 0.1324
P ×4 at 0.4428 0.1764 0.3997
O ×4 at 0.0442 0.7808 0.4283
O ×4 at 0.0523 0.0771 0.4809
O ×4 at 0.1608 0.8598 0.0518
O ×4 at 0.1594 0.6734 0.2344
O ×4 at 0.1220 0.1430 0.1207
O ×4 at 0.2336 0.9382 0.3160
O ×4 at 0.1936 0.3833 0.2752
O ×4 at 0.2548 0.5288 0.1468
O ×4 at 0.3022 0.0087 0.0270
O ×4 at 0.3194 0.2504 0.4380
O ×4 at 0.3700 0.0946 0.4970
O ×4 at 0.4751 0.8803 0.1356
O ×4 at 0.3785 0.6900 0.0104
O ×4 at 0.4553 0.1523 0.2059
Volume 111.9 Å³ per formula unit, formation energy -2.205 eV/atom

---

Pr3DyFe34
Space group Cm (No. 8), 76 atoms in the conventional cell
Cell: a = 9.670 Å, b = 8.549 Å, c = 12.909 Å, β = 99.42 °
Pr ×2 at 0.1584 0.5000 0.1707
Pr ×2 at 0.8421 0.5000 0.8291
Pr ×2 at 0.8409 0.5000 0.3294
Dy ×2 at 0.1605 0.5000 0.6700
Fe ×4 at 0.9993 0.2888 0.9990
Fe ×4 at 0.0010 0.2917 0.5016
Fe ×4 at 0.3533 0.3550 0.8530
Fe ×4 at 0.8561 0.8554 0.3566
Fe ×4 at 0.1461 0.8535 0.6461
Fe ×4 at 0.1437 0.8555 0.1440
Fe ×2 at 0.4040 0.5000 0.5492
Fe ×2 at 0.4031 0.5000 0.0472
Fe ×2 at 0.5950 0.5000 0.9508
Fe ×2 at 0.5967 0.5000 0.4533
Fe ×2 at 0.4993 0.5000 0.7494
Fe ×2 at 0.4998 0.5000 0.2503
Fe ×4 at 0.2504 0.7493 0.5012
Fe ×4 at 0.2494 0.7499 0.9992
Fe ×2 at 0.8445 0.5000 0.5777
Fe ×2 at 0.8420 0.5000 0.0763
Fe ×4 at 0.0946 0.2491 0.8274
Fe ×4 at 0.0947 0.2482 0.3294
Fe ×2 at 0.1571 0.5000 0.9213
Fe ×2 at 0.1576 0.5000 0.4251
Fe ×4 at 0.9060 0.7516 0.6715
Fe ×4 at 0.9049 0.7521 0.1711
Volume 526.4 Å³ per formula unit, formation energy 0.034 eV/atom

---

Na5LiN2
Space group P-1 (No. 2), 8 atoms in the conventional cell
Cell: a = 4.695 Å, b = 5.069 Å, c = 6.355 Å, α = 73.89 °, β = 79.41 °, γ = 70.06 °
Na ×2 at 0.3744 0.2854 0.5976
Na ×1 at 0.0000 0.0000 0.0000
Na ×2 at 0.2777 0.3788 0.1221
Li ×1 at 0.0000 0.0000 0.5000
N ×2 at 0.7702 0.2716 0.2650
Volume 135.9 Å³ per formula unit, formation energy 0.117 eV/atom